# Crystal structures (calculated, from a machine-learned potential, ±3 kJ/mol per atom)

Li4NiFe5P6O24
Space group P1 (No. 1), 40 atoms in the conventional cell
Cell: a = 8.119 Å, b = 8.441 Å, c = 8.472 Å, α = 92.33 °, β = 118.13 °, γ = 117.59 °
Li ×1; neighbours 6 O at 2.06–2.30 Å
Li ×1; neighbours 5 O at 1.98–2.18 Å
Li ×1; neighbours 4 O at 2.05–2.11 Å
Li ×1; neighbours 4 O at 1.98–2.14 Å
Fe ×1; neighbours 5 O at 2.05–2.26 Å
Fe ×1; neighbours 6 O at 1.92–2.18 Å
Fe ×1; neighbours 6 O at 2.00–2.43 Å
Fe ×1; neighbours 6 O at 1.91–2.11 Å
Fe ×1; neighbours 6 O at 1.95–2.35 Å
Ni ×1; neighbours 5 O at 2.00–2.23 Å
P ×1; neighbours 4 O at 1.51–1.57 Å
P ×1; neighbours 4 O at 1.51–1.55 Å
P ×1; neighbours 4 O at 1.50–1.57 Å
P ×1; neighbours 4 O at 1.50–1.55 Å
P ×1; neighbours 4 O at 1.52–1.55 Å
P ×1; neighbours 4 O at 1.52–1.56 Å
O ×1; neighbours 1 P at 1.55 Å, 2 Fe at 2.16–2.26 Å, 1 Li at 2.18 Å
O ×1; neighbours 1 P at 1.50 Å, 1 Fe at 1.95 Å, 1 Li at 2.07 Å
O ×1; neighbours 1 P at 1.51 Å, 1 Fe at 2.02 Å, 1 Li at 2.14 Å
O ×1; neighbours 1 P at 1.57 Å, 2 Fe at 2.11 Å, 1 Li at 2.16 Å
O ×1; neighbours 1 P at 1.52 Å, 1 Li at 1.98 Å, 1 Ni at 2.02 Å
O ×1; neighbours 1 P at 1.55 Å, 2 Fe at 2.00–2.24 Å
O ×1; neighbours 1 P at 1.54 Å, 2 Fe at 1.98–2.11 Å
O ×1; neighbours 1 P at 1.54 Å, 2 Fe at 1.98–2.29 Å
O ×1; neighbours 1 P at 1.50 Å, 1 Fe at 1.91 Å
O ×1; neighbours 1 P at 1.57 Å, 2 Fe at 2.00–2.18 Å, 1 Li at 2.13 Å
O ×1; neighbours 1 P at 1.55 Å, 1 Fe at 2.05 Å, 1 Li at 2.05 Å
O ×1; neighbours 1 P at 1.54 Å, 1 Fe at 1.96 Å, 1 Li at 2.03 Å
O ×1; neighbours 1 P at 1.51 Å, 1 Ni at 2.01 Å, 1 Li at 2.30 Å
O ×1; neighbours 1 P at 1.55 Å, 1 Fe at 2.01 Å, 1 Li at 2.28 Å
O ×1; neighbours 1 P at 1.55 Å, 2 Fe at 2.02–2.31 Å, 1 Li at 2.09 Å
O ×1; neighbours 1 P at 1.51 Å, 1 Ni at 2.00 Å, 1 Li at 2.10 Å
O ×1; neighbours 1 P at 1.55 Å, 1 Li at 1.98 Å, 2 Fe at 2.08–2.43 Å
O ×1; neighbours 1 P at 1.52 Å, 1 Ni at 2.04 Å, 1 Li at 2.09 Å
O ×1; neighbours 1 P at 1.54 Å, 1 Li at 2.05 Å, 2 Fe at 2.29–2.35 Å
O ×1; neighbours 1 P at 1.53 Å, 1 Fe at 1.97 Å, 1 Li at 2.06 Å
O ×1; neighbours 1 P at 1.56 Å, 1 Fe at 2.10 Å, 1 Li at 2.15 Å, 1 Ni at 2.23 Å
O ×1; neighbours 1 P at 1.52 Å, 1 Fe at 1.95 Å
O ×1; neighbours 1 P at 1.52 Å, 1 Fe at 1.92 Å, 1 Li at 2.11 Å
O ×1; neighbours 1 P at 1.55 Å, 1 Li at 2.06 Å, 1 Fe at 2.06 Å
Volume 428.1 Å³ per formula unit, formation energy -8735 kJ/mol

Li4Ni3Fe2SnP6O24
Space group P1 (No. 1), 40 atoms in the conventional cell
Cell: a = 8.258 Å, b = 8.291 Å, c = 8.313 Å, α = 69.22 °, β = 67.60 °, γ = 60.22 °
Li ×1; neighbours 5 O at 1.92–2.39 Å
Li ×1; neighbours 4 O at 1.88–2.00 Å
Li ×1; neighbours 4 O at 1.90–2.05 Å
Li ×1; neighbours 5 O at 1.94–2.17 Å
Fe ×1; neighbours 5 O at 1.97–2.46 Å
Fe ×1; neighbours 4 O at 1.90–2.11 Å
Ni ×1; neighbours 5 O at 1.96–2.12 Å
Ni ×1; neighbours 4 O at 1.96–2.01 Å
Ni ×1; neighbours 6 O at 1.99–2.24 Å
Sn ×1; neighbours 6 O at 1.97–2.12 Å
P ×1; neighbours 4 O at 1.50–1.56 Å
P ×1; neighbours 4 O at 1.51–1.56 Å
P ×1; neighbours 4 O at 1.52–1.56 Å
P ×1; neighbours 4 O at 1.51–1.54 Å
P ×1; neighbours 4 O at 1.52 Å
P ×1; neighbours 4 O at 1.51–1.56 Å
O ×1; neighbours 1 P at 1.53 Å, 1 Li at 1.88 Å, 1 Ni at 1.96 Å
O ×1; neighbours 1 P at 1.56 Å, 1 Ni at 2.01 Å, 1 Fe at 2.05 Å
O ×1; neighbours 1 P at 1.54 Å, 1 Ni at 1.99 Å, 1 Fe at 2.06 Å
O ×1; neighbours 1 P at 1.53 Å, 2 Li at 2.00 Å, 1 Ni at 2.24 Å
O ×1; neighbours 1 P at 1.54 Å, 1 Sn at 1.97 Å
O ×1; neighbours 1 P at 1.54 Å, 1 Ni at 2.00 Å, 1 Fe at 2.09 Å
O ×1; neighbours 1 P at 1.53 Å, 1 Ni at 2.01 Å, 1 Fe at 2.14 Å
O ×1; neighbours 1 P at 1.53 Å, 1 Fe at 1.93 Å, 1 Li at 2.06 Å
O ×1; neighbours 1 P at 1.50 Å, 1 Li at 1.94 Å, 1 Ni at 1.96 Å
O ×1; neighbours 1 P at 1.56 Å, 1 Ni at 2.01 Å, 1 Fe at 2.11 Å, 1 Li at 2.39 Å
O ×1; neighbours 1 P at 1.56 Å, 1 Li at 1.97 Å, 1 Sn at 2.12 Å
O ×1; neighbours 1 P at 1.56 Å, 1 Li at 2.05 Å, 1 Ni at 2.12 Å
O ×1; neighbours 1 P at 1.52 Å, 1 Sn at 1.99 Å
O ×1; neighbours 1 P at 1.54 Å, 1 Fe at 1.97 Å, 1 Li at 1.99 Å
O ×1; neighbours 1 P at 1.51 Å, 1 Li at 1.91 Å, 1 Ni at 2.08 Å
O ×1; neighbours 1 P at 1.55 Å, 1 Sn at 2.08 Å, 1 Li at 2.17 Å
O ×1; neighbours 1 P at 1.51 Å, 1 Fe at 1.90 Å
O ×1; neighbours 1 P at 1.56 Å, 1 Sn at 2.04 Å, 1 Li at 2.11 Å
O ×1; neighbours 1 P at 1.52 Å, 1 Ni at 1.99 Å, 1 Li at 2.06 Å
O ×1; neighbours 1 P at 1.52 Å, 1 Ni at 1.99 Å, 1 Li at 2.02 Å
O ×1; neighbours 1 P at 1.54 Å, 1 Li at 2.00 Å, 1 Ni at 2.07 Å, 1 Fe at 2.46 Å
O ×1; neighbours 1 P at 1.56 Å, 1 Li at 1.90 Å, 1 Sn at 2.04 Å
O ×1; neighbours 1 P at 1.51 Å, 1 Li at 2.00 Å, 1 Ni at 2.06 Å
O ×1; neighbours 1 P at 1.51 Å, 1 Li at 1.92 Å, 1 Ni at 2.01 Å
Volume 446.9 Å³ per formula unit, formation energy -8653 kJ/mol